Crystal structure (computed, machine-learned potential, ±0.05 eV/atom)

Li15Pd4
Space group I-43d (No. 220), 76 atoms in the conventional cell
Cell: a = 10.552 Å
Li ×12 at 0.2500 0.1250 0.5000; neighbours 8 Li at 2.73–2.76 Å, 4 Pd at 2.85 Å
Li ×48 at 0.9606 0.3802 0.6555; neighbours 3 Pd at 2.60–2.79 Å, 7 Li at 2.68–2.91 Å
Pd ×16 at 0.2059 0.2941 0.7059; neighbours 12 Li at 2.60–2.85 Å
Volume 293.7 Å³ per formula unit, formation energy -0.214 eV/atom

---

LiPd3
Space group Pm-3m (No. 221), 4 atoms in the conventional cell
Cell: a = 3.816 Å
Li ×1 at 0.5000 0.5000 0.5000
Pd ×3 at 0.5000 0.0000 0.0000
Volume 55.6 Å³ per formula unit, formation energy −0.217 eV/atom